Crystal structures (calculated, ±0.03 eV/atom)

Na5BS4O16
Space group Pca2_1 (No. 29), 208 atoms in the conventional cell
Cell: a = 10.618 Å, b = 13.833 Å, c = 18.127 Å
Na ×4 at 0.0224 0.1329 0.5897
Na ×4 at 0.2307 0.6263 0.8290
Na ×4 at 0.2690 0.3709 0.8548
Na ×4 at 0.2315 0.1360 0.8870
Na ×4 at 0.7001 0.1408 0.8779
Na ×4 at 0.7686 0.2699 0.5395
Na ×4 at 0.0058 0.2405 0.7777
Na ×4 at 0.5032 0.1290 0.5821
Na ×4 at 0.0174 0.6462 0.6333
Na ×4 at 0.0893 0.3744 0.6257
B ×4 at 0.0421 0.5039 0.9379
B ×4 at 0.8176 0.0011 0.6947
S ×4 at 0.9828 0.3125 0.9438
S ×4 at 0.9913 0.6951 0.9533
S ×4 at 0.0117 0.4925 0.7876
S ×4 at 0.1738 0.5010 0.0650
S ×4 at 0.9547 0.0088 0.8200
S ×4 at 0.7525 0.1887 0.6981
S ×4 at 0.7625 0.8072 0.7050
S ×4 at 0.7802 0.0078 0.5440
O ×4 at 0.9558 0.2668 0.0143
O ×4 at 0.8877 0.2880 0.8892
O ×4 at 0.1087 0.2944 0.9167
O ×4 at 0.8864 0.7460 0.9217
O ×4 at 0.0068 0.7135 0.0320
O ×4 at 0.1110 0.7103 0.9158
O ×4 at 0.0557 0.5770 0.7485
O ×4 at 0.8793 0.4962 0.8069
O ×4 at 0.0478 0.4022 0.7528
O ×4 at 0.2602 0.5765 0.0870
O ×4 at 0.0496 0.5100 0.0978
O ×4 at 0.2224 0.4042 0.0745
O ×4 at 0.8297 0.0130 0.8531
O ×4 at 0.0282 0.0951 0.8348
O ×4 at 0.0190 0.9203 0.8371
O ×4 at 0.6573 0.2219 0.6465
O ×4 at 0.8790 0.2034 0.6690
O ×4 at 0.7401 0.2305 0.7708
O ×4 at 0.6535 0.7761 0.6623
O ×4 at 0.8813 0.7896 0.6687
O ×4 at 0.7548 0.7675 0.7792
O ×4 at 0.6482 0.0002 0.5636
O ×4 at 0.8263 0.9284 0.4999
O ×4 at 0.8119 0.1023 0.5134
O ×4 at 0.9547 0.5867 0.9438
O ×4 at 0.9662 0.4215 0.9601
O ×4 at 0.1576 0.5171 0.9796
O ×4 at 0.0909 0.4940 0.8612
O ×4 at 0.7425 0.9170 0.7141
O ×4 at 0.9357 0.0102 0.7340
O ×4 at 0.7283 0.0800 0.7073
O ×4 at 0.8615 0.0000 0.6162
Volume 332.8 Å³ per formula unit, formation energy −2.005 eV/atom

NaBS2O8
Space group P2/c (No. 13), 24 atoms in the conventional cell
Cell: a = 5.425 Å, b = 7.508 Å, c = 7.730 Å, β = 108.92 °
Na ×2 at 0.5000 0.5645 0.7500
B ×2 at 0.0000 0.9546 0.2500
S ×4 at 0.1326 0.2245 0.4955
O ×4 at 0.8714 0.2847 0.4136
O ×4 at 0.1805 0.0579 0.3971
O ×4 at 0.1774 0.1590 0.6896
O ×4 at 0.3381 0.3472 0.5071
Volume 148.9 Å³ per formula unit, formation energy −1.880 eV/atom